Relaxed crystal structures (calculated, ±0.05 eV per atom)

### LiSrH3
Space group R3 (No. 146), 15 atoms in the conventional cell
Cell: a = 6.434 Å, c = 8.608 Å
Sr ×3; neighbours 6 H at 2.36–2.47 Å
Li ×3; neighbours 3 H at 1.81 Å
H ×9; neighbours 1 Li at 1.81 Å, 2 Sr at 2.36–2.47 Å
Volume 102.8 Å³ per formula unit, formation energy -1.62 eV per formula unit

### LuH3
Space group R3m (No. 160), 12 atoms in the conventional cell
Cell: a = 3.500 Å, c = 8.926 Å
Lu ×3; neighbours 14 H at 2.07–2.76 Å
H ×3; neighbours 4 Lu at 2.07–2.22 Å
H ×3; neighbours 4 Lu at 2.10–2.41 Å
H ×3; neighbours 6 Lu at 2.30–2.76 Å
Volume 31.6 Å³ per formula unit, formation energy -2.22 eV per formula unit

### LuH3O3
Space group P1 (No. 1), 28 atoms in the conventional cell
Cell: a = 6.983 Å, b = 7.066 Å, c = 7.116 Å, α = 110.69 °, β = 108.41 °, γ = 108.06 °
Lu ×1; neighbours 6 O at 2.04–2.50 Å
Lu ×1; neighbours 6 O at 2.05–2.49 Å
Lu ×1; neighbours 6 O at 2.19–2.27 Å
Lu ×1; neighbours 6 O at 2.03–2.50 Å
H ×1; neighbours 1 O at 1.02 Å
H ×1; neighbours 1 O at 0.98 Å
H ×1; neighbours 1 O at 0.97 Å
H ×1; neighbours 1 O at 1.01 Å
H ×1; neighbours 1 O at 1.00 Å
H ×1; neighbours 1 O at 0.98 Å
H ×1; neighbours 1 O at 1.00 Å
H ×1; neighbours 1 O at 1.00 Å
H ×1; neighbours 1 O at 0.98 Å
H ×1; neighbours 1 O at 0.99 Å
H ×1; neighbours 1 O at 0.98 Å
H ×1; neighbours 1 O at 0.98 Å
O ×1; neighbours 1 H at 0.99 Å, 2 Lu at 2.22 Å
O ×1; neighbours 2 Lu at 2.03–2.08 Å
O ×1; neighbours 2 H at 0.98–1.02 Å, 2 Lu at 2.41–2.49 Å
O ×1; neighbours 1 H at 0.97 Å, 2 Lu at 2.18–2.20 Å
O ×1; neighbours 1 H at 0.98 Å, 2 Lu at 2.27 Å
O ×1; neighbours 2 Lu at 2.04 Å
O ×1; neighbours 1 H at 0.98 Å, 2 Lu at 2.29–2.40 Å
O ×1; neighbours 1 H at 1.01 Å, 2 Lu at 2.23–2.25 Å
O ×1; neighbours 1 H at 1.00 Å, 2 Lu at 2.19–2.22 Å
O ×1; neighbours 1 H at 0.98 Å, 2 Lu at 2.20 Å
O ×1; neighbours 2 H at 1.00 Å, 2 Lu at 2.50 Å
O ×1; neighbours 1 H at 0.98 Å, 2 Lu at 2.27–2.35 Å
Volume 68.6 Å³ per formula unit, formation energy -14.46 eV per formula unit

### LuHO2
Space group Pmn2_1 (No. 31), 8 atoms in the conventional cell
Cell: a = 3.394 Å, b = 4.767 Å, c = 5.352 Å
Lu ×2; neighbours 6 O at 2.15–2.33 Å
H ×2; neighbours 1 O at 0.99 Å
O ×2; neighbours 1 H at 0.99 Å, 3 Lu at 2.32 Å
O ×2; neighbours 3 Lu at 2.15–2.17 Å
Volume 43.3 Å³ per formula unit, formation energy -11.64 eV per formula unit

### LuHO2
Space group P2_1/c (No. 14), 16 atoms in the conventional cell
Cell: a = 5.838 Å, b = 5.365 Å, c = 5.834 Å, β = 108.64 °
Lu ×4; neighbours 6 O at 2.15–2.33 Å
H ×4; neighbours 1 O at 1.00 Å
O ×4; neighbours 3 Lu at 2.15–2.18 Å
O ×4; neighbours 1 H at 1.00 Å, 3 Lu at 2.30–2.33 Å
Volume 43.3 Å³ per formula unit, formation energy -11.63 eV per formula unit

### LuH3O3
Space group P2_1/c (No. 14), 28 atoms in the conventional cell
Cell: a = 4.993 Å, b = 10.277 Å, c = 5.828 Å, β = 99.41 °
Lu ×4; neighbours 6 O at 2.19–2.26 Å
H ×4; neighbours 1 O at 0.97 Å
H ×4; neighbours 1 O at 0.97 Å
H ×4; neighbours 1 O at 0.97 Å
O ×4; neighbours 1 H at 0.97 Å, 2 Lu at 2.19–2.26 Å
O ×4; neighbours 1 H at 0.97 Å, 2 Lu at 2.21–2.24 Å
O ×4; neighbours 1 H at 0.97 Å, 2 Lu at 2.21 Å
Volume 73.8 Å³ per formula unit, formation energy -14.83 eV per formula unit

### LuH3O3
Space group R-3 (No. 148), 84 atoms in the conventional cell
Cell: a = 11.614 Å, c = 7.024 Å
Lu ×9; neighbours 6 O at 2.22–2.25 Å
Lu ×3; neighbours 6 O at 2.23 Å
H ×18; neighbours 1 O at 0.98 Å
H ×18; neighbours 1 O at 0.98 Å
O ×18; neighbours 1 H at 0.98 Å, 2 Lu at 2.22 Å
O ×18; neighbours 1 H at 0.98 Å, 2 Lu at 2.22–2.25 Å
Volume 68.4 Å³ per formula unit, formation energy -15.14 eV per formula unit

### Lu2H16S3O20
Space group C2/c (No. 15), 164 atoms in the conventional cell
Cell: a = 13.266 Å, b = 6.599 Å, c = 17.950 Å, β = 101.90 °
Lu ×8; neighbours 8 O at 2.23–2.42 Å
H ×8; neighbours 1 O at 0.97 Å
H ×8; neighbours 1 O at 0.97 Å
H ×8; neighbours 1 O at 0.97 Å
H ×8; neighbours 1 O at 0.97 Å
H ×8; neighbours 1 O at 0.98 Å
H ×8; neighbours 1 O at 0.97 Å
H ×8; neighbours 1 O at 0.98 Å
H ×8; neighbours 1 O at 0.97 Å
S ×8; neighbours 4 O at 1.46–1.50 Å
S ×4; neighbours 4 O at 1.47 Å
O ×8; neighbours 1 S at 1.50 Å, 1 Lu at 2.36 Å
O ×8; neighbours 1 S at 1.47 Å, 1 Lu at 2.30 Å
O ×8; neighbours 1 S at 1.46 Å, 1 Lu at 2.23 Å
O ×8; neighbours 1 S at 1.46 Å
O ×8; neighbours 1 S at 1.47 Å, 1 Lu at 2.26 Å
O ×8; neighbours 1 S at 1.48 Å
O ×8; neighbours 2 H at 0.97 Å, 1 Lu at 2.36 Å
O ×8; neighbours 2 H at 0.97 Å, 1 Lu at 2.25 Å
O ×8; neighbours 2 H at 0.97 Å, 1 Lu at 2.42 Å
O ×8; neighbours 2 H at 0.97 Å, 1 Lu at 2.29 Å
Volume 384.4 Å³ per formula unit, formation energy -68.71 eV per formula unit